Relaxed crystal structures (computed, from a machine-learned potential, ±1.2 kcal/mol per atom)

CsAlFe3Si3O12
Space group P1 (No. 1), 20 atoms in the conventional cell
Cell: a = 5.314 Å, b = 5.320 Å, c = 10.667 Å, α = 84.95 °, β = 80.15 °, γ = 60.04 °
Cs ×1 at 0.5075 0.9997 0.9819; neighbours 12 O at 3.02–3.44 Å
Al ×1 at 0.2475 0.6627 0.7626; neighbours 4 O at 1.71–1.76 Å
Fe ×1 at 0.0042 0.9999 0.5022; neighbours 6 O at 1.99–2.22 Å
Fe ×1 at 0.3446 0.3073 0.5050; neighbours 6 O at 1.91–2.16 Å
Fe ×1 at 0.6473 0.6959 0.5028; neighbours 6 O at 1.92–2.16 Å
Si ×1 at 0.9077 0.3400 0.7675; neighbours 4 O at 1.59–1.67 Å
Si ×1 at 0.7518 0.3351 0.2386; neighbours 4 O at 1.61–1.64 Å
Si ×1 at 0.0875 0.6608 0.2389; neighbours 4 O at 1.61–1.64 Å
O ×1 at 0.3199 0.6394 0.5951; neighbours 1 Al at 1.76 Å, 3 Fe at 1.99–2.12 Å
O ×1 at 0.9565 0.3589 0.6084; neighbours 1 Si at 1.67 Å, 3 Fe at 2.06–2.19 Å
O ×1 at 0.6928 0.3521 0.3915; neighbours 1 Si at 1.61 Å, 3 Fe at 2.14–2.20 Å
O ×1 at 0.0399 0.6447 0.3920; neighbours 1 Si at 1.61 Å, 3 Fe at 2.11–2.22 Å
O ×1 at 0.0284 0.0122 0.8138; neighbours 1 Si at 1.59 Å, 1 Al at 1.71 Å, 2 Cs at 3.06–3.33 Å
O ×1 at 0.9363 0.9983 0.1891; neighbours 2 Si at 1.64 Å, 2 Cs at 3.43 Å
O ×1 at 0.6425 0.9986 0.5902; neighbours 3 Fe at 1.91–1.99 Å
O ×1 at 0.3620 0.0063 0.4072; neighbours 3 Fe at 1.94–2.01 Å
O ×1 at 0.5683 0.5222 0.8244; neighbours 1 Si at 1.59 Å, 1 Al at 1.71 Å, 2 Cs at 3.02–3.25 Å
O ×1 at 0.0780 0.4687 0.8251; neighbours 1 Si at 1.60 Å, 1 Al at 1.71 Å, 2 Cs at 3.02–3.24 Å
O ×1 at 0.4384 0.4985 0.1826; neighbours 2 Si at 1.64 Å, 2 Cs at 3.39 Å
O ×1 at 0.9389 0.4988 0.1810; neighbours 2 Si at 1.64 Å, 2 Cs at 3.38 Å
Volume 257.4 Å³ per formula unit, formation energy -1217 kcal/mol

TbAlGa
Space group P-6m2 (No. 187), 3 atoms in the conventional cell
Cell: a = 4.417 Å, c = 3.578 Å
Tb ×1 at 0.0000 0.0000 0.0000; neighbours 6 Al at 3.11 Å, 6 Ga at 3.11 Å, 8 Tb at 3.58–4.42 Å
Al ×1 at 0.3333 0.6667 0.5000; neighbours 3 Ga at 2.55 Å, 6 Tb at 3.11 Å
Ga ×1 at 0.6667 0.3333 0.5000; neighbours 3 Al at 2.55 Å, 6 Tb at 3.11 Å
Volume 60.4 Å³ per formula unit, formation energy -46 kcal/mol
Same arrangement of atoms: CaCuGe, GdAlGa

KCr2Fe3O14
Space group C2 (No. 5), 40 atoms in the conventional cell
Cell: a = 11.930 Å, b = 6.947 Å, c = 7.221 Å, β = 123.49 °
K ×2 at 0.5000 0.4957 0.0000; neighbours 12 O at 2.66–3.14 Å
Cr ×4 at 0.3020 0.9999 0.9029; neighbours 4 O at 1.57–1.70 Å
Fe ×4 at 0.2430 0.2348 0.4935; neighbours 6 O at 1.71–1.97 Å
Fe ×2 at 0.5000 0.4838 0.5000; neighbours 6 O at 1.72–1.93 Å
O ×4 at 0.3892 0.0073 0.1632; neighbours 1 Cr at 1.57 Å
O ×4 at 0.3343 0.1987 0.8029; neighbours 1 Cr at 1.70 Å, 1 Fe at 1.89 Å, 1 K at 2.66 Å
O ×4 at 0.3397 0.8017 0.8145; neighbours 1 Cr at 1.68 Å, 1 Fe at 1.93 Å, 1 K at 2.67 Å
O ×4 at 0.1374 0.9996 0.8093; neighbours 1 Cr at 1.69 Å, 1 Fe at 1.91 Å, 1 K at 2.66 Å
O ×4 at 0.5864 0.3191 0.4457; neighbours 2 Fe at 1.72–1.92 Å, 1 K at 3.04 Å
O ×4 at 0.5877 0.6929 0.4528; neighbours 2 Fe at 1.73–1.93 Å, 1 K at 3.14 Å
O ×4 at 0.2744 0.0064 0.4470; neighbours 2 Fe at 1.71–1.97 Å, 1 K at 3.08 Å
Volume 249.6 Å³ per formula unit, formation energy -572 kcal/mol

CaInTiNbO6
Space group P1 (No. 1), 10 atoms in the conventional cell
Cell: a = 5.476 Å, b = 5.480 Å, c = 5.734 Å, α = 61.98 °, β = 62.04 °, γ = 89.72 °
Ca ×1 at 0.1703 0.6729 0.6231; neighbours 8 O at 2.37–3.15 Å
Ti ×1 at 0.4721 0.4794 0.0506; neighbours 6 O at 1.75–2.57 Å
Nb ×1 at 0.9849 0.9794 0.0387; neighbours 6 O at 1.80–2.51 Å
In ×1 at 0.7152 0.2174 0.5596; neighbours 8 O at 2.53–2.82 Å
O ×1 at 0.2741 0.2770 0.9518; neighbours 1 Ti at 1.98 Å, 1 Nb at 1.98 Å, 1 Ca at 2.39 Å, 1 In at 2.57 Å
O ×1 at 0.7711 0.7685 0.9588; neighbours 1 Ti at 1.98 Å, 1 Nb at 1.98 Å, 1 Ca at 2.40 Å, 1 In at 2.60 Å
O ×1 at 0.8111 0.7614 0.4562; neighbours 1 Nb at 1.80 Å, 2 Ca at 2.52–3.15 Å, 1 Ti at 2.57 Å, 2 In at 2.75–2.82 Å
O ×1 at 0.2596 0.3033 0.4569; neighbours 1 Ti at 1.75 Å, 1 Nb at 2.51 Å, 2 Ca at 2.57–3.09 Å, 2 In at 2.75–2.81 Å
O ×1 at 0.2846 0.7818 0.9211; neighbours 1 Ti at 1.97 Å, 1 Nb at 1.99 Å, 1 Ca at 2.37 Å, 1 In at 2.53 Å
O ×1 at 0.7568 0.2589 0.9832; neighbours 1 Ti at 1.97 Å, 1 Nb at 1.98 Å, 1 Ca at 2.41 Å, 1 In at 2.65 Å
Volume 129.0 Å³ per formula unit, formation energy -634 kcal/mol

Cs2NaTbF6
Space group Fm-3m (No. 225), 40 atoms in the conventional cell
Cell: a = 9.015 Å
Cs ×8 at 0.2500 0.7500 0.7500; neighbours 12 F at 3.19 Å
Na ×4 at 0.0000 0.0000 0.5000; neighbours 6 F at 2.31 Å
Tb ×4 at 0.0000 0.5000 0.5000; neighbours 6 F at 2.19 Å
F ×24 at 0.7432 0.0000 0.5000; neighbours 1 Tb at 2.19 Å, 1 Na at 2.31 Å, 4 Cs at 3.19 Å
Volume 183.2 Å³ per formula unit, formation energy -824 kcal/mol
Same arrangement of atoms: Cs2HgInCl6, Rb2AgPrBr6, Ba2CeHfO6, Cs2LiTmCl6

Na8MgCo2O8
Space group P1 (No. 1), 19 atoms in the conventional cell
Cell: a = 5.656 Å, b = 5.677 Å, c = 8.728 Å, α = 83.29 °, β = 75.54 °, γ = 70.42 °
Na ×1 at 0.1052 0.9770 0.6629; neighbours 5 O at 2.38–2.63 Å
Na ×1 at 0.2315 0.5322 0.1758; neighbours 5 O at 2.23–2.69 Å
Na ×1 at 0.6601 0.4950 0.5518; neighbours 4 O at 2.25–2.34 Å
Na ×1 at 0.8172 0.4416 0.2210; neighbours 4 O at 2.21–2.42 Å
Na ×1 at 0.8114 0.9916 0.4302; neighbours 4 O at 2.24–2.91 Å
Na ×1 at 0.9589 0.4808 0.8454; neighbours 5 O at 2.23–2.70 Å
Na ×1 at 0.5667 0.9060 0.7999; neighbours 5 O at 2.23–2.84 Å
Na ×1 at 0.3868 0.9747 0.2430; neighbours 4 O at 2.35–2.46 Å
Mg ×1 at 0.4218 0.3565 0.8717; neighbours 4 O at 1.93–2.00 Å
Co ×1 at 0.0025 0.9919 0.0104; neighbours 4 O at 1.81–1.94 Å
Co ×1 at 0.1926 0.4482 0.5109; neighbours 4 O at 1.84–1.92 Å
O ×1 at 0.2728 0.7118 0.9024; neighbours 1 Mg at 1.93 Å, 1 Co at 1.94 Å, 4 Na at 2.24–2.70 Å
O ×1 at 0.9018 0.6940 0.6190; neighbours 1 Co at 1.88 Å, 5 Na at 2.23–2.38 Å
O ×1 at 0.3776 0.2693 0.6679; neighbours 1 Co at 1.92 Å, 1 Mg at 2.00 Å, 5 Na at 2.30–2.91 Å
O ×1 at 0.0594 0.2528 0.4212; neighbours 1 Co at 1.86 Å, 6 Na at 2.30–2.69 Å
O ×1 at 0.4179 0.5751 0.3636; neighbours 1 Co at 1.84 Å, 4 Na at 2.21–2.36 Å
O ×1 at 0.1787 0.2168 0.0321; neighbours 1 Co at 1.91 Å, 1 Mg at 2.00 Å, 5 Na at 2.36–2.84 Å
O ×1 at 0.8428 0.8583 0.1870; neighbours 1 Co at 1.81 Å, 4 Na at 2.28–2.40 Å
O ×1 at 0.7736 0.1741 0.8810; neighbours 1 Co at 1.89 Å, 1 Mg at 1.93 Å, 3 Na at 2.27–2.46 Å
Volume 255.5 Å³ per formula unit, formation energy -701 kcal/mol

---

Relaxed crystal structures (±0.03 eV per atom)

### Sm2SbS
Space group P4/mmm (No. 123), 4 atoms in the conventional cell
Cell: a = 4.261 Å, c = 6.058 Å
Sm ×1 at 0.0000 0.0000 0.5000; neighbours 4 S at 3.01 Å, 2 Sb at 3.03 Å
Sm ×1 at 0.5000 0.5000 0.0000; neighbours 4 Sb at 3.01 Å, 2 S at 3.03 Å
Sb ×1 at 0.0000 0.0000 0.0000; neighbours 6 Sm at 3.01–3.03 Å
S ×1 at 0.5000 0.5000 0.5000; neighbours 6 Sm at 3.01–3.03 Å
Volume 110.0 Å³ per formula unit, formation energy -7.21 eV per formula unit
Same arrangement of atoms: CaPbSe2, YThN2, KNaH2, CeUN2

### KMg6SiO8
Space group Cm (No. 8), 32 atoms in the conventional cell
Cell: a = 5.880 Å, b = 5.903 Å, c = 10.925 Å, β = 91.29 °
K ×2 at 0.0036 0.0000 0.9595; neighbours 5 O at 2.48–3.03 Å
Mg ×2 at 0.0036 0.0000 0.4783; neighbours 6 O at 1.95–2.23 Å
Mg ×2 at 0.5055 0.0000 0.4830; neighbours 6 O at 2.08–2.38 Å
Mg ×4 at 0.2625 0.2480 0.6701; neighbours 5 O at 2.06–2.09 Å
Mg ×4 at 0.2466 0.2438 0.2784; neighbours 6 O at 2.01–2.22 Å
Si ×2 at 0.5511 0.0000 0.1033; neighbours 3 O at 1.61–1.81 Å
O ×2 at 0.0126 0.0000 0.6824; neighbours 5 Mg at 2.08–2.23 Å, 1 K at 3.03 Å
O ×2 at 0.9950 0.0000 0.3000; neighbours 5 Mg at 1.95–2.11 Å
O ×2 at 0.5132 0.0000 0.6759; neighbours 5 Mg at 2.08–2.11 Å
O ×2 at 0.4926 0.0000 0.2649; neighbours 1 Si at 1.81 Å, 5 Mg at 2.05–2.38 Å
O ×4 at 0.7049 0.7746 0.0960; neighbours 1 Si at 1.61 Å, 1 Mg at 2.01 Å, 2 K at 2.48–2.68 Å
O ×4 at 0.2546 0.2482 0.4818; neighbours 6 Mg at 2.06–2.22 Å
Volume 189.5 Å³ per formula unit, formation energy -43.18 eV per formula unit